Crystal structures (computed, machine-learned potential, ±5 kJ/mol per atom)

### ErCoC
Space group P4/mmm (No. 123), 3 atoms in the conventional cell
Cell: a = 3.487 Å, c = 3.633 Å
Er ×1 at 0.0000 0.0000 0.0000; neighbours 4 C at 2.47 Å, 8 Co at 3.06 Å, 6 Er at 3.49–3.63 Å
Co ×1 at 0.5000 0.5000 0.5000; neighbours 2 C at 1.82 Å, 8 Er at 3.06 Å
C ×1 at 0.5000 0.5000 0.0000; neighbours 2 Co at 1.82 Å, 4 Er at 2.47 Å
Volume 44.2 Å³ per formula unit, formation energy -100 kJ/mol
Same arrangement of atoms: YCoC, TmCoC

### MgH18B4O16
Space group P-1 (No. 2), 78 atoms in the conventional cell
Cell: a = 7.830 Å, b = 8.750 Å, c = 10.540 Å, α = 97.38 °, β = 103.39 °, γ = 108.56 °
Mg ×2 at 0.1318 0.8263 0.2279; neighbours 6 O at 2.06–2.11 Å
B ×2 at 0.4841 0.1808 0.3024; neighbours 4 O at 1.45–1.50 Å
B ×2 at 0.5273 0.2247 0.0815; neighbours 3 O at 1.37 Å
B ×2 at 0.7953 0.2785 0.2764; neighbours 4 O at 1.44–1.50 Å
B ×2 at 0.6909 0.4644 0.4103; neighbours 3 O at 1.37 Å
H ×2 at 0.3425 0.0751 0.4252; neighbours 1 O at 0.98 Å
H ×2 at 0.5311 0.2326 0.8954; neighbours 1 O at 0.98 Å
H ×2 at 0.0599 0.2978 0.3775; neighbours 1 O at 0.97 Å
H ×2 at 0.6351 0.6273 0.5285; neighbours 1 O at 0.98 Å
H ×2 at 0.8595 0.5014 0.1281; neighbours 1 O at 0.97 Å
H ×2 at 0.8815 0.6046 0.0177; neighbours 1 O at 0.98 Å
H ×2 at 0.1839 0.8312 0.9821; neighbours 1 O at 0.97 Å
H ×2 at 0.2201 0.0044 0.0664; neighbours 1 O at 0.97 Å
H ×2 at 0.2947 0.6010 0.2035; neighbours 1 O at 0.99 Å
H ×2 at 0.4494 0.7677 0.2975; neighbours 1 O at 0.98 Å
H ×2 at 0.1937 0.7768 0.4889; neighbours 1 O at 0.97 Å
H ×2 at 0.0155 0.6318 0.3908; neighbours 1 O at 0.98 Å
H ×2 at 0.9463 0.0412 0.2502; neighbours 1 O at 0.98 Å
H ×2 at 0.8030 0.8719 0.1623; neighbours 1 O at 0.97 Å
H ×2 at 0.2806 0.3268 0.1547; neighbours 1 O at 0.98 Å
H ×2 at 0.1093 0.3440 0.1947; neighbours 1 O at 0.98 Å
H ×2 at 0.6750 0.9874 0.3699; neighbours 1 O at 0.99 Å
H ×2 at 0.7601 0.8506 0.3975; neighbours 1 O at 0.96 Å
O ×2 at 0.4103 0.1904 0.1605; neighbours 2 B at 1.37–1.50 Å
O ×2 at 0.7182 0.2737 0.1312; neighbours 2 B at 1.37–1.50 Å
O ×2 at 0.8261 0.4438 0.3552; neighbours 2 B at 1.37–1.49 Å
O ×2 at 0.5213 0.3419 0.3902; neighbours 2 B at 1.37–1.49 Å
O ×2 at 0.6613 0.1541 0.3192; neighbours 2 B at 1.45 Å
O ×2 at 0.3394 0.0501 0.3313; neighbours 1 H at 0.98 Å, 1 B at 1.45 Å, 1 Mg at 2.07 Å
O ×2 at 0.4427 0.2069 0.9486; neighbours 1 H at 0.98 Å, 1 B at 1.37 Å
O ×2 at 0.9707 0.2521 0.2885; neighbours 1 H at 0.97 Å, 1 B at 1.44 Å
O ×2 at 0.7337 0.6170 0.4887; neighbours 1 H at 0.98 Å, 1 B at 1.37 Å
O ×2 at 0.9269 0.6080 0.1132; neighbours 2 H at 0.97 Å, 1 Mg at 2.06 Å
O ×2 at 0.1407 0.8882 0.0462; neighbours 2 H at 0.97 Å, 1 Mg at 2.07 Å
O ×2 at 0.3392 0.7223 0.2180; neighbours 2 H at 0.98 Å, 1 Mg at 2.11 Å
O ×2 at 0.1118 0.7391 0.3979; neighbours 2 H at 0.97 Å, 1 Mg at 2.06 Å
O ×2 at 0.9226 0.9225 0.2319; neighbours 2 H at 0.97 Å, 1 Mg at 2.07 Å
O ×2 at 0.2031 0.3949 0.1499; neighbours 2 H at 0.98 Å
O ×2 at 0.6614 0.8894 0.4096; neighbours 2 H at 0.96–0.99 Å
Volume 324.9 Å³ per formula unit, formation energy -6245 kJ/mol

### NdEuAg2
Space group Fm-3m (No. 225), 16 atoms in the conventional cell
Cell: a = 7.468 Å
Nd ×4 at 0.0000 0.5000 0.0000; neighbours 8 Ag at 3.23 Å, 6 Eu at 3.73 Å
Eu ×4 at 0.0000 0.0000 0.0000; neighbours 8 Ag at 3.23 Å, 6 Nd at 3.73 Å
Ag ×8 at 0.2500 0.2500 0.7500; neighbours 4 Eu at 3.23 Å, 4 Nd at 3.23 Å
Volume 104.1 Å³ per formula unit, formation energy -85 kJ/mol
Same arrangement of atoms: CaEuIn2, CaCeAg2, NaAcTl2, ZrNi2Sn

### FeMo2O10
Space group P-1 (No. 2), 26 atoms in the conventional cell
Cell: a = 6.630 Å, b = 7.345 Å, c = 7.980 Å, α = 77.35 °, β = 79.92 °, γ = 72.01 °
Fe ×2 at 0.4272 0.8610 0.9410; neighbours 5 O at 1.70–1.97 Å
Mo ×2 at 0.2268 0.5281 0.2500; neighbours 6 O at 1.68–2.32 Å
Mo ×2 at 0.0111 0.2743 0.0708; neighbours 6 O at 1.76–2.28 Å
O ×2 at 0.5501 0.1306 0.5899; neighbours 1 O at 1.21 Å
O ×2 at 0.2674 0.9141 0.4762; neighbours 1 O at 1.21 Å
O ×2 at 0.3928 0.6837 0.1489; neighbours 1 Mo at 1.80 Å, 1 Fe at 1.90 Å
O ×2 at 0.2283 0.5104 0.4629; neighbours 1 Mo at 1.68 Å
O ×2 at 0.4673 0.2840 0.2098; neighbours 1 Fe at 1.70 Å, 1 Mo at 2.04 Å
O ×2 at 0.0724 0.3069 0.2662; neighbours 2 Mo at 1.76–2.14 Å
O ×2 at 0.8047 0.5008 0.0269; neighbours 3 Mo at 1.81–2.32 Å
O ×2 at 0.0279 0.3019 0.8062; neighbours 2 Mo at 1.82–2.06 Å
O ×2 at 0.3162 0.0952 0.0312; neighbours 2 Fe at 1.88 Å, 1 Mo at 2.06 Å
O ×2 at 0.8585 0.1077 0.1212; neighbours 1 Mo at 1.76 Å, 1 Fe at 1.97 Å
Volume 179.1 Å³ per formula unit, formation energy -1729 kJ/mol